# Polymorphs of Hg2SeO3 (computed, from a machine-learned potential, ±7 meV/atom)

A) Ibam, 118.7 Å³ per formula unit, energy above the lowest 6 meV/atom
   Hg: 3 O at 2.21–2.52 Å, 1 Hg at 2.53 Å
   Se: 3 O at 1.68–1.71 Å
   O: 1 Se at 1.71 Å, 2 Hg at 2.21–2.48 Å
   O: 1 Se at 1.68 Å, 2 Hg at 2.52 Å

B) Cmc2_1, 111.8 Å³ per formula unit, energy above the lowest 3 meV/atom
   Hg: 3 O at 2.20–2.62 Å, 1 Hg at 2.54 Å
   Hg: 3 O at 2.23–2.58 Å, 1 Hg at 2.54 Å
   Se: 3 O at 1.67–1.72 Å
   O: 1 Se at 1.72 Å, 2 Hg at 2.20–2.61 Å
   O: 1 Se at 1.71 Å, 2 Hg at 2.23–2.62 Å
   O: 1 Se at 1.67 Å, 2 Hg at 2.49–2.58 Å

C) P2_1/c, 107.4 Å³ per formula unit, energy above the lowest 0 meV/atom
   Hg: 3 O at 2.21–2.50 Å, 1 Hg at 2.54 Å
   Hg: 3 O at 2.15–2.69 Å, 1 Hg at 2.54 Å
   Se: 3 O at 1.68–1.71 Å
   O: 1 Se at 1.71 Å, 2 Hg at 2.15–2.59 Å
   O: 1 Se at 1.71 Å, 2 Hg at 2.21–2.69 Å
   O: 1 Se at 1.68 Å, 2 Hg at 2.50 Å

---

# Crystal structures (±1.2 kcal/mol per atom)

Hg2SeS
Space group P-4m2 (No. 115), 4 atoms in the conventional cell
Cell: a = 4.222 Å, c = 5.967 Å
Hg ×2 at 0.0000 0.5000 0.7613
Se ×1 at 0.5000 0.5000 0.5000
S ×1 at 0.0000 0.0000 0.0000
Volume 106.4 Å³ per formula unit, formation energy -23 kcal/mol

---

Eu8In3
Space group P-1 (No. 2), 22 atoms in the conventional cell
Cell: a = 9.899 Å, b = 9.946 Å, c = 10.058 Å, α = 98.98 °, β = 101.15 °, γ = 119.69 °
Eu ×2 at 0.9623 0.0612 0.6703
Eu ×2 at 0.9214 0.7693 0.8916
Eu ×2 at 0.5358 0.7032 0.6486
Eu ×2 at 0.7007 0.4978 0.1138
Eu ×2 at 0.8802 0.3980 0.6444
Eu ×2 at 0.6672 0.1190 0.8875
Eu ×2 at 0.5343 0.7041 0.2942
Eu ×2 at 0.7700 0.1548 0.2959
In ×2 at 0.8267 0.6617 0.5000
In ×2 at 0.6774 0.8389 0.0290
In ×1 at 0.0000 0.5000 0.0000
In ×1 at 0.5000 0.0000 0.5000
Volume 403.2 Å³ per formula unit, formation energy -89 kcal/mol

---

# Reaction energies between solids at 0 K

HgSe + CdSe → CdHgSe2   1 ± 12 kJ/mol
XeF6 + AsF5 → XeAsF11   -75 ± 9 kJ/mol
2 KF + TaF5 → K2TaF7   -211 ± 7 kJ/mol
Re2O7 + 2 H2O → Re2H4O9   -28 ± 50 kJ/mol

---

# Coordination of Hg by Se alone, 113 crystal sites

neighbours: 2, 4, other
share: 3%, 92%, 5%

---

# Polymorphs of Hg3Si (±3 kJ/mol)

a) I4/mmm, 84.4 Å³ per formula unit, energy above the lowest 29.3 kJ/mol; a = 4.145 Å, c = 9.827 Å
   Si (0.500, 0.500, 0.500): 4 Hg at 2.93 Å
   Hg (0.500, 0.000, 0.750): 8 Hg at 2.93–3.21 Å
   Hg (0.000, 0.000, 0.500): 4 Si at 2.93 Å, 8 Hg at 3.21 Å

b) P-1, 87.8 Å³ per formula unit, energy above the lowest 0.0 kJ/mol; a = 3.590 Å, b = 5.759 Å, c = 8.878 Å, α = 77.2 °, β = 78.8 °, γ = 87.2 °
   Si (0.668, 0.635, 0.662): 6 Hg at 2.58–2.82 Å
   Hg (0.533, 0.885, 0.875): 1 Si at 2.58 Å, 5 Hg at 2.80–3.12 Å
   Hg (0.080, 0.363, 0.863): 2 Si at 2.72–2.78 Å, 4 Hg at 3.00–3.13 Å
   Hg (0.262, 0.805, 0.433): 3 Si at 2.70–2.82 Å, 2 Hg at 2.90–3.15 Å

---

# Polymorphs of HgSiP2 (±0.6 kcal/mol)

a) Cm, 73.9 Å³ per formula unit, energy above the lowest 37.5 kcal/mol; a = 7.337 Å, b = 5.073 Å, c = 5.361 Å, β = 132.2 °
   Si (0.461, 0.500, 0.589): 3 P at 2.32–2.56 Å, 2 Hg at 2.66–2.72 Å
   Hg (0.499, 0.500, 0.119): 4 P at 2.56–2.75 Å, 2 Si at 2.66–2.72 Å
   P (0.034, 0.500, 0.206): 1 P at 2.19 Å, 1 Si at 2.32 Å, 2 Hg at 2.56 Å
   P (0.505, 0.000, 0.586): 1 P at 2.19 Å, 2 Si at 2.56 Å, 2 Hg at 2.72–2.75 Å

b) I-42d, 82.8 Å³ per formula unit, energy above the lowest 0.0 kcal/mol; a = 5.606 Å, c = 10.533 Å
   Si (0.000, 0.500, 0.750): 4 P at 2.25 Å
   Hg (0.500, 0.000, 0.750): 4 P at 2.53 Å
   P (0.250, 0.792, 0.375): 2 Si at 2.25 Å, 2 Hg at 2.53 Å

---

# Polymorphs of Sm3Hg (±3 kJ/mol)

a) P6_3/mmc, 110.3 Å³ per formula unit, relative energy 0.0 kJ/mol; a = 6.840 Å, c = 5.444 Å
   Sm (0.174, 0.348, 0.250): 14 Sm at 3.27–4.94 Å, 4 Hg at 3.31–3.42 Å
   Hg (0.333, 0.667, 0.750): 12 Sm at 3.31–3.42 Å

b) I4/mmm, 109.5 Å³ per formula unit, relative energy 14.1 kJ/mol; a = 4.708 Å, c = 9.882 Å
   Sm (0.000, 0.500, 0.250): 14 Sm at 3.33–4.94 Å, 4 Hg at 3.41 Å
   Sm (0.500, 0.500, 0.000): 4 Hg at 3.33 Å, 12 Sm at 3.41–4.71 Å
   Hg (0.500, 0.500, 0.500): 12 Sm at 3.33–3.41 Å

---

# Polymorphs of BaHgSnS4 (±5 kJ/mol)

a) Pnn2, 191.8 Å³ per formula unit, relative energy 0.0 kJ/mol
   Ba: 8 S at 3.20–3.31 Å
   Ba: 8 S at 3.20–3.30 Å
   Sn: 4 S at 2.34–2.43 Å
   Hg: 4 S at 2.42–2.76 Å
   S: 1 Sn at 2.40 Å, 1 Hg at 2.61 Å, 2 Ba at 3.26–3.30 Å
   S: 1 Sn at 2.40 Å, 1 Hg at 2.58 Å, 2 Ba at 3.27–3.31 Å
   S: 1 Hg at 2.42 Å, 1 Sn at 2.43 Å, 2 Ba at 3.20 Å
   S: 1 Sn at 2.34 Å, 1 Hg at 2.76 Å, 2 Ba at 3.20 Å
b) Ama2, 191.9 Å³ per formula unit, relative energy 0.0 kJ/mol
   Ba: 8 S at 3.20–3.31 Å
   Sn: 4 S at 2.34–2.43 Å
   Hg: 4 S at 2.42–2.76 Å
   S: 1 Sn at 2.40 Å, 1 Hg at 2.59 Å, 2 Ba at 3.26–3.31 Å
   S: 1 Sn at 2.34 Å, 1 Hg at 2.76 Å, 2 Ba at 3.20 Å
   S: 1 Hg at 2.42 Å, 1 Sn at 2.43 Å, 2 Ba at 3.20 Å

---

# Polymorphs of HgSnO3 (±7 meV/atom)

1) R-3c, 61.6 Å³ per formula unit, relative energy 0 meV/atom; a = 5.539 Å, c = 13.900 Å
   Sn (0.333, 0.667, 0.667): 6 O at 2.06 Å
   Hg (0.333, 0.667, 0.417): 3 O at 2.19 Å
   O (0.333, 0.063, 0.417): 2 Sn at 2.06 Å, 1 Hg at 2.19 Å
2) R32, 63.3 Å³ per formula unit, relative energy 189 meV/atom; a = 5.389 Å, c = 7.547 Å
   Sn (0.333, 0.667, 0.167): 6 O at 2.05 Å
   Hg (0.333, 0.667, 0.667): 3 O at 2.23 Å
   O (0.586, 0.000, 0.000): 2 Sn at 2.05 Å, 1 Hg at 2.23 Å

---

# Crystal structures (±1.2 kcal/mol per atom)

Hg6SnP4Cl6
Space group P2_13 (No. 198), 68 atoms in the conventional cell
Cell: a = 11.832 Å
Sn ×4 at 0.2240 0.2240 0.2240
Hg ×12 at 0.4697 0.5183 0.2627
Hg ×12 at 0.4752 0.2648 0.9605
P ×4 at 0.9350 0.4350 0.0650
P ×4 at 0.0665 0.4335 0.5665
P ×4 at 0.4585 0.4585 0.4585
P ×4 at 0.0406 0.0406 0.0406
Cl ×12 at 0.5331 0.7663 0.8004
Cl ×12 at 0.2415 0.7935 0.9389
Volume 414.1 Å³ per formula unit, formation energy -227 kcal/mol

---

CsAlF4
Space group P-62m (No. 189), 18 atoms in the conventional cell
Cell: a = 9.389 Å, c = 3.692 Å
Cs ×3 at 0.0000 0.5699 0.0000
Al ×3 at 0.2180 0.0000 0.5000
F ×3 at 0.2098 0.0000 0.0000
F ×6 at 0.4230 0.1579 0.5000
F ×3 at 0.0000 0.8449 0.5000
Volume 94.0 Å³ per formula unit, formation energy -512 kcal/mol
Same arrangement of atoms: CsCrF4

---

Rb3YF6
Space group I4/mmm (No. 139), 20 atoms in the conventional cell
Cell: a = 6.969 Å, c = 9.532 Å
Rb ×4 at 0.0000 0.5000 0.7500
Rb ×2 at 0.0000 0.0000 0.5000
Y ×2 at 0.5000 0.5000 0.5000
F ×8 at 0.1928 0.5000 0.5000
F ×4 at 0.5000 0.5000 0.7299
Volume 231.5 Å³ per formula unit, formation energy -799 kcal/mol
Same arrangement of atoms: K3YbF6, Rb3SmF6, Rb3NdF6, Rb3DyF6

---

LiRuIn2
Space group Fm-3m (No. 225), 16 atoms in the conventional cell
Cell: a = 6.410 Å
Li ×4 at 0.0000 0.0000 0.5000
In ×8 at 0.2500 0.2500 0.7500
Ru ×4 at 0.0000 0.0000 0.0000
Volume 65.8 Å³ per formula unit, formation energy -19 kcal/mol
Same arrangement of atoms: CuAu2Zn, NpPt2Cd, BeCrMn2, Hf2OsCu